## Crystal structure (computed, ±0.05 eV/atom)

### LuHfCo2
Space group Fm-3m (No. 225), 16 atoms in the conventional cell
Cell: a = 6.411 Å
Lu ×4 at 0.5000 0.5000 0.0000; neighbours 8 Co at 2.78 Å, 6 Hf at 3.21 Å, 12 Lu at 4.53 Å
Hf ×4 at 0.0000 0.5000 0.0000; neighbours 8 Co at 2.78 Å, 6 Lu at 3.21 Å
Co ×8 at 0.7500 0.2500 0.2500; neighbours 4 Hf at 2.78 Å, 4 Lu at 2.78 Å, 6 Co at 3.21 Å
Volume 65.9 Å³ per formula unit, formation energy −0.331 eV/atom